Relaxed crystal structure (computed, ±0.05 eV per atom)

### SrHg
Space group Pm-3m (No. 221), 2 atoms in the conventional cell
Cell: a = 3.929 Å
Sr ×1 at 0.5000 0.5000 0.5000; neighbours 8 Hg at 3.40 Å, 6 Sr at 3.93 Å
Hg ×1 at 0.0000 0.0000 0.0000; neighbours 8 Sr at 3.40 Å
Volume 60.7 Å³ per formula unit, formation energy -1.17 eV per formula unit